# Mixtures of solids and their lowest-energy products at 0 K (calculated)

3 SnF4 + 4 La ⟶ 3 Sn + 4 LaF3   -32.76 ± 0.4 eV
UTe3 + As2Te3: no products of lower energy found
ThCl4 + SnCl2: no products of lower energy found